Tl2S with sulfides of group 14 (computed, ±3 kcal/mol)

| element | reaction | energy per formula unit of product (kcal/mol) | change in volume (%) |
| --- | --- | --- | --- |
| Si | SiS2 + Tl2S -> Tl2SiS3 | -13 | 1.5 |
| Ge | GeS2 + Tl2S -> Tl2GeS3 | -11 | 1.6 |
| Sn | SnS2 + Tl2S -> Tl2SnS3 | -5 | 5.7 |


Tb2S3 with sulfides of the alkaline earth metals (±4 kcal/mol)

| element | reaction | energy per formula unit of product (kcal/mol) |
| --- | --- | --- |
| Mg | MgS + Tb2S3 -> MgTb2S4 | 5 |
| Ca | CaS + Tb2S3 -> CaTb2S4 | 3 |
| Sr | SrS + Tb2S3 -> SrTb2S4 | -2 |
| Ba | BaS + Tb2S3 -> BaTb2S4 | -9 |